Crystal structures (computed, from a machine-learned potential, ±1.2 kcal/mol per atom)

### HoPd2Ge2
Space group I4/mmm (No. 139), 10 atoms in the conventional cell
Cell: a = 4.176 Å, c = 10.115 Å
Ho ×2 at 0.5000 0.5000 0.5000; neighbours 10 Ge at 3.19–3.86 Å, 8 Pd at 3.28 Å, 4 Ho at 4.18 Å
Ge ×4 at 0.5000 0.5000 0.1185; neighbours 1 Ge at 2.40 Å, 4 Pd at 2.48 Å, 5 Ho at 3.19–3.86 Å
Pd ×4 at 0.5000 0.0000 0.2500; neighbours 4 Ge at 2.48 Å, 4 Pd at 2.95 Å, 4 Ho at 3.28 Å
Volume 88.2 Å³ per formula unit, formation energy -101 kcal/mol

### Ho2PdGe4
Space group Amm2 (No. 38), 14 atoms in the conventional cell
Cell: a = 3.986 Å, b = 4.056 Å, c = 16.963 Å
Ho ×2 at 0.5000 0.0000 0.8953; neighbours 10 Ge at 2.95–3.16 Å, 1 Pd at 3.66 Å, 6 Ho at 3.99–4.09 Å
Ho ×2 at 0.0000 0.5000 0.6055; neighbours 10 Ge at 3.06–3.41 Å, 4 Pd at 3.11 Å, 6 Ho at 3.99–4.09 Å
Ge ×2 at 0.5000 0.0000 0.5381; neighbours 1 Pd at 2.40 Å, 2 Ge at 2.51 Å, 6 Ho at 3.06–3.16 Å
Ge ×2 at 0.0000 0.5000 0.9477; neighbours 2 Ge at 2.51 Å, 6 Ho at 2.98–3.36 Å
Ge ×2 at 0.5000 0.5000 0.7665; neighbours 2 Pd at 2.51 Å, 4 Ge at 2.84 Å, 4 Ho at 2.98–3.38 Å
Ge ×2 at 0.0000 0.0000 0.7669; neighbours 2 Pd at 2.48 Å, 4 Ge at 2.84 Å, 4 Ho at 2.95–3.41 Å
Pd ×2 at 0.5000 0.0000 0.6798; neighbours 5 Ge at 2.40–2.51 Å, 5 Ho at 3.11–3.66 Å
Volume 137.1 Å³ per formula unit, formation energy -121 kcal/mol

### HoPd2Ge
Space group Pnma (No. 62), 16 atoms in the conventional cell
Cell: a = 7.342 Å, b = 6.994 Å, c = 5.492 Å
Ho ×4 at 0.9683 0.2500 0.6446; neighbours 5 Ge at 2.96–3.74 Å, 10 Pd at 3.00–3.53 Å, 4 Ho at 3.85–3.87 Å
Ge ×4 at 0.6190 0.2500 0.3548; neighbours 6 Pd at 2.49–2.62 Å, 5 Ho at 2.96–3.74 Å
Pd ×8 at 0.8193 0.0511 0.0893; neighbours 3 Ge at 2.49–2.62 Å, 4 Pd at 2.78–3.01 Å, 5 Ho at 3.00–3.53 Å
Volume 70.5 Å³ per formula unit, formation energy -91 kcal/mol

### HoPdGe
Space group C2/m (No. 12), 12 atoms in the conventional cell
Cell: a = 10.294 Å, b = 4.298 Å, c = 6.910 Å, β = 132.09 °
Ho ×4 at 0.4524 0.0000 0.1924; neighbours 6 Pd at 3.01–3.17 Å, 6 Ge at 3.01–3.23 Å, 6 Ho at 3.40–4.30 Å
Ge ×4 at 0.1590 0.0000 0.6018; neighbours 3 Pd at 2.49–2.70 Å, 1 Ge at 2.55 Å, 6 Ho at 3.01–3.23 Å
Pd ×4 at 0.3227 0.5000 0.7705; neighbours 3 Ge at 2.49–2.70 Å, 1 Pd at 2.80 Å, 6 Ho at 3.01–3.17 Å
Volume 56.7 Å³ per formula unit, formation energy -69 kcal/mol

### Ho2PtGe6
Space group Amm2 (No. 38), 18 atoms in the conventional cell
Cell: a = 4.055 Å, b = 3.999 Å, c = 21.602 Å
Ho ×2 at 0.5000 0.5000 0.7216; neighbours 10 Ge at 2.96–3.10 Å, 6 Ho at 4.00–4.06 Å
Ho ×2 at 0.5000 0.0000 0.8844; neighbours 10 Ge at 3.08–3.38 Å, 4 Pt at 3.10 Å, 6 Ho at 4.00–4.06 Å
Ge ×2 at 0.5000 0.0000 0.5065; neighbours 5 Ge at 2.46–2.85 Å, 2 Pt at 2.47 Å, 2 Ho at 3.31 Å
Ge ×2 at 0.5000 0.0000 0.6206; neighbours 5 Ge at 2.46–2.85 Å, 2 Ho at 2.96 Å
Ge ×2 at 0.0000 0.5000 0.5077; neighbours 2 Pt at 2.46 Å, 5 Ge at 2.47–2.85 Å, 2 Ho at 3.35 Å
Ge ×2 at 0.0000 0.5000 0.6220; neighbours 5 Ge at 2.47–2.85 Å, 2 Ho at 2.96 Å
Ge ×2 at 0.0000 0.5000 0.8300; neighbours 1 Pt at 2.40 Å, 2 Ge at 2.52 Å, 6 Ho at 3.08–3.10 Å
Ge ×2 at 0.0000 0.0000 0.7591; neighbours 2 Ge at 2.52 Å, 6 Ho at 2.96–3.38 Å
Pt ×2 at 0.0000 0.5000 0.9411; neighbours 5 Ge at 2.40–2.47 Å, 4 Ho at 3.10 Å
Volume 175.1 Å³ per formula unit, formation energy -121 kcal/mol

### Ho4RhGe8
Space group Pmm2 (No. 25), 13 atoms in the conventional cell
Cell: a = 3.955 Å, b = 4.073 Å, c = 16.028 Å
Ho ×1 at 0.0000 0.0000 0.0981; neighbours 10 Ge at 2.89–3.23 Å, 1 Rh at 3.48 Å, 6 Ho at 3.81–4.07 Å
Ho ×1 at 0.0000 0.5000 0.6112; neighbours 10 Ge at 2.94–3.11 Å, 6 Ho at 3.95–4.07 Å
Ho ×1 at 0.5000 0.5000 0.3964; neighbours 10 Ge at 3.04–3.37 Å, 4 Rh at 3.12 Å, 6 Ho at 3.95–4.07 Å
Ho ×1 at 0.5000 0.0000 0.8949; neighbours 10 Ge at 2.94–3.16 Å, 6 Ho at 3.81–4.07 Å
Ge ×1 at 0.0000 0.0000 0.4647; neighbours 1 Rh at 2.39 Å, 2 Ge at 2.54 Å, 6 Ho at 3.04–3.11 Å
Ge ×1 at 0.0000 0.5000 0.9417; neighbours 2 Ge at 2.59 Å, 6 Ho at 2.94–3.23 Å
Ge ×1 at 0.5000 0.5000 0.0459; neighbours 2 Ge at 2.59 Å, 6 Ho at 2.96–3.16 Å
Ge ×1 at 0.5000 0.0000 0.5643; neighbours 2 Ge at 2.54 Å, 6 Ho at 2.94–3.37 Å
Ge ×1 at 0.0000 0.5000 0.2311; neighbours 2 Rh at 2.44 Å, 4 Ge at 2.84 Å, 4 Ho at 2.95–3.31 Å
Ge ×1 at 0.0000 0.0000 0.7504; neighbours 4 Ge at 2.84 Å, 4 Ho at 3.02–3.05 Å
Ge ×1 at 0.5000 0.0000 0.2298; neighbours 2 Rh at 2.41 Å, 4 Ge at 2.84 Å, 4 Ho at 2.89–3.36 Å
Ge ×1 at 0.5000 0.5000 0.7562; neighbours 4 Ge at 2.84 Å, 4 Ho at 3.02–3.05 Å
Rh ×1 at 0.0000 0.0000 0.3153; neighbours 5 Ge at 2.39–2.44 Å, 5 Ho at 3.12–3.48 Å
Volume 258.2 Å³ per formula unit, formation energy -217 kcal/mol

### Ho5Rh4Ge10
Space group P4/mbm (No. 127), 38 atoms in the conventional cell
Cell: a = 12.852 Å, c = 4.250 Å
Ho ×2 at 0.0000 0.0000 0.0000; neighbours 12 Ge at 2.94–3.31 Å, 4 Rh at 3.16 Å, 2 Ho at 4.25 Å
Ho ×4 at 0.3869 0.8869 0.5000; neighbours 10 Ge at 3.20–3.31 Å, 4 Rh at 3.29 Å, 6 Ho at 3.78–4.25 Å
Ho ×4 at 0.8252 0.3252 0.5000; neighbours 8 Ge at 2.89–3.08 Å, 4 Rh at 3.07 Å, 5 Ho at 3.78–4.25 Å
Ge ×4 at 0.9331 0.4331 0.0000; neighbours 1 Ge at 2.43 Å, 2 Rh at 2.48 Å, 6 Ho at 2.89–3.20 Å
Ge ×8 at 0.8386 0.7996 0.0000; neighbours 2 Rh at 2.42–2.54 Å, 1 Ge at 2.51 Å, 5 Ho at 3.01–3.31 Å
Ge ×8 at 0.8425 0.9966 0.5000; neighbours 2 Rh at 2.42 Å, 2 Ge at 2.86 Å, 4 Ho at 2.94–3.31 Å
Rh ×8 at 0.7548 0.9783 0.0000; neighbours 5 Ge at 2.42–2.54 Å, 5 Ho at 3.07–3.29 Å
Volume 351.0 Å³ per formula unit, formation energy -387 kcal/mol

### HoRh6Ge4
Space group P-6m2 (No. 187), 11 atoms in the conventional cell
Cell: a = 7.111 Å, c = 3.783 Å
Ho ×1 at 0.0000 0.0000 0.5000; neighbours 6 Ge at 3.07 Å, 12 Rh at 3.09–3.58 Å, 2 Ho at 3.78 Å
Ge ×3 at 0.8036 0.1964 0.0000; neighbours 6 Rh at 2.43–2.52 Å, 2 Ho at 3.07 Å
Ge ×1 at 0.3333 0.6667 0.5000; neighbours 9 Rh at 2.47–2.52 Å
Rh ×3 at 0.5335 0.4665 0.5000; neighbours 5 Ge at 2.47–2.52 Å, 6 Rh at 2.84–2.88 Å, 2 Ho at 3.58 Å
Rh ×3 at 0.1985 0.8015 0.0000; neighbours 4 Ge at 2.43–2.52 Å, 6 Rh at 2.88 Å, 2 Ho at 3.09 Å
Volume 165.7 Å³ per formula unit, formation energy -202 kcal/mol


Crystal structures (±0.05 eV/atom)

### HoRhGe
Space group Pnma (No. 62), 12 atoms in the conventional cell
Cell: a = 6.853 Å, b = 4.258 Å, c = 7.454 Å
Ho ×4 at 0.5023 0.7500 0.6940
Ge ×4 at 0.2892 0.7500 0.1063
Rh ×4 at 0.8451 0.2500 0.5668
Volume 54.4 Å³ per formula unit, formation energy −1.056 eV/atom

---

### Ho3Rh4Ge13
Space group Pm-3n (No. 223), 40 atoms in the conventional cell
Cell: a = 8.880 Å
Ho ×6 at 0.0000 0.5000 0.7500
Ge ×2 at 0.5000 0.5000 0.5000
Ge ×24 at 0.8101 0.3531 0.5000
Rh ×8 at 0.7500 0.2500 0.7500
Volume 350.1 Å³ per formula unit, formation energy −0.584 eV/atom
Same arrangement of atoms: Gd3Ir4Ge13, Pr3Ru4Ge13, Tm3Ru4Ge13, Nd3Os4Ge13

---

### Ho2RuGe2
Space group C2/m (No. 12), 20 atoms in the conventional cell
Cell: a = 10.608 Å, b = 4.236 Å, c = 10.051 Å, β = 118.12 °
Ho ×4 at 0.5002 0.5000 0.1734
Ho ×4 at 0.8154 0.0000 0.3897
Ge ×4 at 0.6443 0.0000 0.0654
Ge ×4 at 0.5130 0.0000 0.3765
Ru ×4 at 0.2281 0.5000 0.8709
Volume 99.6 Å³ per formula unit, formation energy −0.887 eV/atom

---

### Ho3Ru2Ge3
Space group Cmcm (No. 63), 32 atoms in the conventional cell
Cell: a = 4.218 Å, b = 10.658 Å, c = 13.801 Å
Ho ×4 at 0.0000 0.1445 0.7500
Ho ×8 at 0.5000 0.0786 0.3868
Ge ×4 at 0.5000 0.3359 0.7500
Ge ×8 at 0.5000 0.3849 0.0409
Ru ×8 at 0.0000 0.2856 0.0824
Volume 155.1 Å³ per formula unit, formation energy −0.850 eV/atom

---

### Ho12Ge5S28
Space group P1 (No. 1), 45 atoms in the conventional cell
Cell: a = 9.675 Å, b = 11.256 Å, c = 11.270 Å, α = 95.97 °, β = 115.42 °, γ = 115.43 °
Ho ×1 at 0.0699 0.9287 0.2978
Ho ×1 at 0.6041 0.4691 0.8210
Ho ×1 at 0.9287 0.7089 0.5768
Ho ×1 at 0.4118 0.1885 0.0454
Ho ×1 at 0.3995 0.7497 0.5366
Ho ×1 at 0.8645 0.2324 0.9990
Ho ×1 at 0.9125 0.0437 0.6946
Ho ×1 at 0.4269 0.5751 0.2069
Ho ×1 at 0.0936 0.3155 0.4614
Ho ×1 at 0.5921 0.8073 0.9384
Ho ×1 at 0.6419 0.2775 0.4977
Ho ×1 at 0.1158 0.7659 0.9812
Ge ×1 at 0.4126 0.0872 0.7462
Ge ×1 at 0.9214 0.5784 0.2561
Ge ×1 at 0.6693 0.0050 0.3359
Ge ×1 at 0.1723 0.5037 0.8386
Ge ×1 at 0.2197 0.2216 0.2214
S ×1 at 0.6515 0.2457 0.7495
S ×1 at 0.1706 0.7286 0.2650
S ×1 at 0.3052 0.2184 0.7771
S ×1 at 0.8035 0.6981 0.2951
S ×1 at 0.5251 0.0454 0.9445
S ×1 at 0.0274 0.5435 0.4567
S ×1 at 0.5836 0.0125 0.4879
S ×1 at 0.0852 0.5098 0.9909
S ×1 at 0.9404 0.0357 0.4577
S ×1 at 0.4446 0.5395 0.9684
S ×1 at 0.7247 0.2054 0.2982
S ×1 at 0.2249 0.7021 0.7983
S ×1 at 0.2287 0.8969 0.5606
S ×1 at 0.7296 0.3933 0.0640
S ×1 at 0.9820 0.3087 0.6558
S ×1 at 0.4814 0.8224 0.1415
S ×1 at 0.3111 0.2150 0.4504
S ×1 at 0.8409 0.7353 0.0036
S ×1 at 0.0800 0.9180 0.8146
S ×1 at 0.5197 0.3841 0.2860
S ×1 at 0.6845 0.9476 0.7839
S ×1 at 0.1674 0.4052 0.2658
S ×1 at 0.6387 0.7410 0.4822
S ×1 at 0.1376 0.2333 0.9852
S ×1 at 0.9093 0.0625 0.1561
S ×1 at 0.4044 0.5587 0.6629
S ×1 at 0.2820 0.0333 0.1856
S ×1 at 0.7903 0.5328 0.6884
Volume 936.5 Å³ per formula unit, formation energy −1.757 eV/atom

---

### HoScGe
Space group Amm2 (No. 38), 36 atoms in the conventional cell
Cell: a = 6.165 Å, b = 14.490 Å, c = 9.075 Å
Ho ×4 at 0.0000 0.1392 0.1623
Ho ×2 at 0.0000 0.0000 0.6936
Ho ×4 at 0.5000 0.8708 0.8693
Ho ×2 at 0.5000 0.0000 0.2484
Sc ×8 at 0.2496 0.1571 0.4997
Sc ×4 at 0.0000 0.3250 0.3292
Ge ×4 at 0.2032 0.0000 0.9801
Ge ×2 at 0.0000 0.0000 0.3818
Ge ×4 at 0.5000 0.7028 0.7021
Ge ×2 at 0.5000 0.0000 0.5912
Volume 67.6 Å³ per formula unit, formation energy −0.589 eV/atom

---

### Ho4SiGe3
Space group Pmm2 (No. 25), 8 atoms in the conventional cell
Cell: a = 3.893 Å, b = 4.207 Å, c = 10.524 Å
Ho ×1 at 0.0000 0.0000 0.1412
Ho ×1 at 0.0000 0.5000 0.6375
Ho ×1 at 0.5000 0.5000 0.3617
Ho ×1 at 0.5000 0.0000 0.8608
Si ×1 at 0.0000 0.0000 0.4185
Ge ×1 at 0.0000 0.5000 0.9147
Ge ×1 at 0.5000 0.5000 0.0848
Ge ×1 at 0.5000 0.0000 0.5808
Volume 172.4 Å³ per formula unit, formation energy −0.949 eV/atom

---

### Ho4Si3Ge
Space group Pmm2 (No. 25), 8 atoms in the conventional cell
Cell: a = 3.833 Å, b = 4.206 Å, c = 10.439 Å
Ho ×1 at 0.5000 0.0000 0.1382
Ho ×1 at 0.5000 0.5000 0.6417
Ho ×1 at 0.0000 0.5000 0.3587
Ho ×1 at 0.0000 0.0000 0.8600
Si ×1 at 0.5000 0.5000 0.9236
Si ×1 at 0.0000 0.5000 0.0768
Si ×1 at 0.0000 0.0000 0.5813
Ge ×1 at 0.5000 0.0000 0.4198
Volume 168.3 Å³ per formula unit, formation energy −0.907 eV/atom